Relaxed crystal structure (computed, from a machine-learned potential, ±0.03 eV/atom)

WO3
Space group P1 (No. 1), 100 atoms in the conventional cell
Cell: a = 11.009 Å, b = 11.923 Å, c = 12.270 Å, α = 82.64 °, β = 83.02 °, γ = 74.57 °
W: neighbours 4 to 6 O at 1.68–2.79 Å
O: neighbours 1 to 3 W at 1.68–2.79 Å
Volume 61.3 Å³ per formula unit, formation energy -2.028 eV/atom


Relaxed crystal structures (±0.03 eV per atom)

WO3
Space group Cc (No. 9), 48 atoms in the conventional cell
Cell: a = 10.232 Å, b = 5.907 Å, c = 10.669 Å, β = 90.24 °
W ×4 at 0.1627 0.8385 0.5205; neighbours 7 O at 1.68–2.16 Å
W ×4 at 0.0001 0.6738 0.0206; neighbours 7 O at 1.68–2.17 Å
W ×4 at 0.3376 0.3386 0.5205; neighbours 7 O at 1.68–2.16 Å
O ×4 at 0.3333 0.9988 0.9776; neighbours 3 W at 2.05 Å
O ×4 at 0.1666 0.5010 0.4777; neighbours 3 W at 2.05 Å
O ×4 at 0.0004 0.9990 0.0705; neighbours 3 W at 1.99 Å
O ×4 at 0.1791 0.8204 0.0930; neighbours 3 W at 2.03–2.17 Å
O ×4 at 0.0004 0.6440 0.5929; neighbours 3 W at 2.03–2.16 Å
O ×4 at 0.3219 0.3203 0.0929; neighbours 3 W at 2.03–2.16 Å
O ×4 at 0.3698 0.6282 0.8670; neighbours 1 W at 1.68 Å
O ×4 at 0.4994 0.7601 0.3669; neighbours 1 W at 1.68 Å
O ×4 at 0.1291 0.1282 0.8669; neighbours 1 W at 1.68 Å
Volume 53.7 Å³ per formula unit, formation energy -7.06 eV per formula unit

WO2
Space group Pnma (No. 62), 36 atoms in the conventional cell
Cell: a = 9.691 Å, b = 8.424 Å, c = 4.736 Å
W ×4 at 0.8653 0.7500 0.5204; neighbours 6 O at 1.99–2.11 Å, 2 W at 2.57 Å
W ×8 at 0.8662 0.3994 0.0058; neighbours 6 O at 1.97–2.10 Å, 2 W at 2.52–2.57 Å
O ×4 at 0.2065 0.7500 0.6949; neighbours 3 W at 2.02–2.05 Å
O ×8 at 0.5438 0.0861 0.2765; neighbours 3 W at 2.01–2.10 Å
O ×4 at 0.5409 0.7500 0.2436; neighbours 3 W at 1.98–2.11 Å
O ×8 at 0.1992 0.4270 0.7258; neighbours 3 W at 1.97–2.04 Å
Volume 32.2 Å³ per formula unit, formation energy -6.15 eV per formula unit

WO2
Space group Cm (No. 8), 72 atoms in the conventional cell
Cell: a = 9.919 Å, b = 5.713 Å, c = 14.583 Å, β = 94.16 °
W ×4 at 0.7719 0.7226 0.8445; neighbours 6 O at 2.03–2.07 Å, 2 W at 2.54 Å
W ×2 at 0.9955 0.5000 0.8457; neighbours 6 O at 2.01–2.06 Å, 2 W at 2.56 Å
W ×4 at 0.7119 0.2330 0.5103; neighbours 6 O at 1.92–2.11 Å, 2 W at 2.58–2.66 Å
W ×2 at 0.9320 0.0000 0.4966; neighbours 6 O at 2.03–2.10 Å, 3 W at 2.58–2.74 Å
W ×2 at 0.7442 0.0000 0.3167; neighbours 6 O at 1.97–2.12 Å, 2 W at 2.63 Å
W ×2 at 0.9937 0.0000 0.6826; neighbours 6 O at 1.95–2.09 Å, 1 W at 2.74 Å
W ×4 at 0.7826 0.7833 0.1614; neighbours 6 O at 2.04–2.11 Å, 3 W at 2.48–2.63 Å
W ×2 at 0.5495 0.0000 0.1536; neighbours 6 O at 1.98–2.04 Å, 2 W at 2.62 Å
W ×2 at 0.5305 0.5000 0.0020; neighbours 6 O at 1.95–2.02 Å
O ×4 at 0.6018 0.2599 0.9170; neighbours 3 W at 2.01–2.06 Å
O ×2 at 0.6727 0.0000 0.7809; neighbours 3 W at 2.05 Å
O ×2 at 0.8599 0.0000 0.9176; neighbours 3 W at 2.02–2.07 Å
O ×4 at 0.5476 0.7248 0.5845; neighbours 3 W at 2.02–2.10 Å
O ×4 at 0.9247 0.7545 0.7597; neighbours 3 W at 1.95–2.03 Å
O ×2 at 0.6115 0.5000 0.4373; neighbours 3 W at 2.03–2.07 Å
O ×2 at 0.6683 0.5000 0.7567; neighbours 3 W at 1.97–2.03 Å
O ×2 at 0.8556 0.5000 0.9408; neighbours 3 W at 2.03 Å
O ×2 at 0.7967 0.5000 0.5706; neighbours 2 W at 1.92 Å
O ×4 at 0.6277 0.2309 0.2496; neighbours 3 W at 1.97–2.08 Å
O ×4 at 0.8373 0.2296 0.4074; neighbours 3 W at 2.02–2.04 Å
O ×2 at 0.6125 0.0000 0.4246; neighbours 3 W at 2.03–2.12 Å
O ×2 at 0.6945 0.0000 0.0630; neighbours 3 W at 2.02–2.04 Å
O ×2 at 0.8072 0.0000 0.6066; neighbours 4 W at 2.09–2.11 Å
O ×2 at 0.9051 0.0000 0.2452; neighbours 3 W at 1.97–2.07 Å
O ×4 at 0.9537 0.7582 0.0852; neighbours 3 W at 1.98–2.10 Å
O ×2 at 0.6908 0.5000 0.0873; neighbours 3 W at 1.95–2.11 Å
O ×2 at 0.8777 0.5000 0.2212; neighbours 3 W at 2.03 Å
Volume 34.3 Å³ per formula unit, formation energy -5.53 eV per formula unit

WO3
Space group P1 (No. 1), 100 atoms in the conventional cell
Cell: a = 11.460 Å, b = 11.601 Å, c = 11.712 Å, α = 88.35 °, β = 82.42 °, γ = 80.03 °
W: neighbours 5 to 7 O at 1.69–2.62 Å
O: neighbours 1 to 3 W at 1.69–2.62 Å, 0 to 1 O at 1.49 Å
Volume 60.8 Å³ per formula unit, formation energy -8.00 eV per formula unit